Lowest-energy products of mixtures of solids, 0 K (computed, from a machine-learned potential)

UO3 + PtO2: no products of lower energy found
PbTe + Al2Te3: no products of lower energy found
PrF3 + ZnF2: no products of lower energy found

---

3 Hg2Cl2 + 2 Pm -> 6 Hg + 2 PmCl3
Formation energies (kcal/mol): Hg2Cl2 -63; Pm 0; Hg 0; PmCl3 -232.
ΔE = 6×(0) + 2×(-232) − 3×(-63) − 2×(0) = -275 ± 6 kcal/mol

CaSe + Np: no products of lower energy found

3 TiF4 + Mo -> MoF3 + 3 TiF3
Formation energies (kcal/mol): TiF4 -399.7; Mo 0.0; MoF3 -220.9; TiF3 -331.3.
ΔE = 1×(-220.9) + 3×(-331.3) − 3×(-399.7) − 1×(0.0) ≈ -16 ± 7 kcal/mol

4 UTe3 + 3 Cr -> Cr3Te4 + 4 UTe2
Formation energies (kcal/mol): UTe3 -78.05; Cr 0.00; Cr3Te4 -55.09; UTe2 -74.24.
ΔE = 1×(-55.09) + 4×(-74.24) − 4×(-78.05) − 3×(0.00) ≈ -40 ± 17 kcal/mol

TlBr3 + Fe -> TlFeBr3
Formation energies (kcal/mol): TlBr3 -48; Fe 0; TlFeBr3 -98.
ΔE = 1×(-98) − 1×(-48) − 1×(0) = -50 ± 2 kcal/mol

AsF5 + WF6: no products of lower energy found